# Lowest-energy products of mixtures of solids, 0 K (calculated)

MoSe2 + 4 Ir = MoIr3 + IrSe2
Formation energies (eV): MoSe2 -2.29; Ir 0.00; MoIr3 -1.35; IrSe2 -1.16.
ΔE = 1×(-1.35) + 1×(-1.16) − 1×(-2.29) − 4×(0.00) = -0.22 ± 0.3 eV

Y2Te3 + Sm2Te3: no products of lower energy found

10 Cs2Te + 5 Bi2Te3 = 6 Bi + 19 CsTe + CsBi4Te6
Formation energies (eV): Cs2Te -3.6748; Bi2Te3 -0.8612; Bi 0.0000; CsTe -2.1766; CsBi4Te6 -3.8887.
ΔE = 6×(0.0000) + 19×(-2.1766) + 1×(-3.8887) − 10×(-3.6748) − 5×(-0.8612) ≈ -4.19 ± 1.5 eV

4 CdS + 2 Cr = 3 Cd + CdCr2S4
Formation energies (eV): CdS -1.602; Cr 0.000; Cd 0.000; CdCr2S4 -6.429.
ΔE = 3×(0.000) + 1×(-6.429) − 4×(-1.602) − 2×(0.000) ≈ -0.02 ± 0.3 eV

BiF3 + 3 Cs = Bi + 3 CsF
Formation energies (eV): BiF3 -9.476; Cs 0.000; Bi 0.000; CsF -5.755.
ΔE = 1×(0.000) + 3×(-5.755) − 1×(-9.476) − 3×(0.000) ≈ -7.79 ± 0.14 eV

3 MoCl4 + 4 Er = 3 Mo + 4 ErCl3
Formation energies (eV): MoCl4 -4.795; Er 0.000; Mo 0.000; ErCl3 -10.051.
ΔE = 3×(0.000) + 4×(-10.051) − 3×(-4.795) − 4×(0.000) ≈ -25.82 ± 0.4 eV

Ce2S3 + ReS2: no products of lower energy found

Rh2Se3 + 6 Li = 2 Rh + 3 Li2Se
Formation energies (eV): Rh2Se3 -2.53; Li 0.00; Rh 0.00; Li2Se -4.36.
ΔE = 2×(0.00) + 3×(-4.36) − 1×(-2.53) − 6×(0.00) = -10.55 ± 0.4 eV

NiSe + SrSe: no products of lower energy found

BeCl2 + Al: no products of lower energy found

---

# Mo3Se4S2 polymorphs (±6 kJ/mol)

A) P-6m2, 250.2 Å³ per formula unit, energy above the lowest 1.0 kJ/mol
   Mo: 0 to 6 Se at 2.51 Å, 0 to 6 S at 2.42 Å
   Se: 3 Mo at 2.51 Å
   S: 3 Mo at 2.42 Å
B) P3m1, 253.5 Å³ per formula unit, energy above the lowest 0.0 kJ/mol
   Mo: 0 to 6 S at 2.42 Å, 0 to 6 Se at 2.51 Å
   Se: 3 Mo at 2.51 Å
   S: 3 Mo at 2.42 Å

---

# Lowest-energy products of mixtures of solids, 0 K

2 MoSe2 + 3 Ti → 2 Mo + Ti3Se4
Formation energies (eV): MoSe2 -2.29; Ti 0.00; Mo 0.00; Ti3Se4 -9.46.
ΔE = 2×(0.00) + 1×(-9.46) − 2×(-2.29) − 3×(0.00) = -4.88 ± 0.3 eV

ReSe2 + PtSe2: no products of lower energy found

MnI2 + CsI → CsMnI3
Formation energies (eV): MnI2 -2.6978; CsI -3.6087; CsMnI3 -6.4616.
ΔE = 1×(-6.4616) − 1×(-2.6978) − 1×(-3.6087) ≈ -0.16 ± 0.04 eV